Relaxed crystal structure (computed, ±1.2 kcal/mol per atom)

PrPd3B
Space group Pm-3m (No. 221), 5 atoms in the conventional cell
Cell: a = 4.324 Å
Pr ×1 at 0.0000 0.0000 0.0000
B ×1 at 0.5000 0.5000 0.5000
Pd ×3 at 0.0000 0.5000 0.5000
Volume 80.8 Å³ per formula unit, formation energy -67 kcal/mol